# Relaxed crystal structure (calculated, ±0.05 eV/atom)

### NiCuIn
Space group P6_3/mmc (No. 194), 6 atoms in the conventional cell
Cell: a = 4.293 Å, c = 5.277 Å
In ×2 at 0.3333 0.6667 0.2500
Cu ×2 at 0.3333 0.6667 0.7500
Ni ×2 at 0.0000 0.0000 0.5000
Volume 42.1 Å³ per formula unit, formation energy -0.076 eV/atom

# Relaxed crystal structure (±0.03 eV/atom)

K2TiSi6O15
Space group Cc (No. 9), 96 atoms in the conventional cell
Cell: a = 12.513 Å, b = 7.194 Å, c = 15.052 Å, β = 106.59 °
K ×4; neighbours 10 O at 2.69–3.48 Å
K ×4; neighbours 7 O at 2.71–3.12 Å
Ti ×4; neighbours 6 O at 1.92–1.96 Å
Si ×4; neighbours 4 O at 1.58–1.64 Å
Si ×4; neighbours 4 O at 1.59–1.64 Å
Si ×4; neighbours 4 O at 1.58–1.64 Å
Si ×4; neighbours 4 O at 1.58–1.63 Å
Si ×4; neighbours 4 O at 1.59–1.64 Å
Si ×4; neighbours 4 O at 1.58–1.65 Å
O ×4; neighbours 1 Si at 1.58 Å, 1 Ti at 1.96 Å, 2 K at 2.71–2.92 Å
O ×4; neighbours 1 Si at 1.58 Å, 1 Ti at 1.95 Å, 2 K at 2.69–3.05 Å
O ×4; neighbours 1 Si at 1.58 Å, 1 Ti at 1.95 Å, 1 K at 2.83 Å
O ×4; neighbours 1 Si at 1.58 Å, 1 Ti at 1.92 Å, 1 K at 2.79 Å
O ×4; neighbours 2 Si at 1.62 Å, 2 K at 3.12–3.48 Å
O ×4; neighbours 1 Si at 1.59 Å, 1 Ti at 1.92 Å, 1 K at 2.89 Å
O ×4; neighbours 2 Si at 1.64 Å, 2 K at 3.01–3.09 Å
O ×4; neighbours 2 Si at 1.63 Å, 1 K at 2.88 Å
O ×4; neighbours 2 Si at 1.60 Å, 1 K at 3.43 Å
O ×4; neighbours 1 Si at 1.59 Å, 1 Ti at 1.94 Å, 1 K at 3.24 Å
O ×4; neighbours 2 Si at 1.63 Å, 1 K at 2.89 Å
O ×4; neighbours 2 Si at 1.62 Å
O ×4; neighbours 2 Si at 1.63 Å, 1 K at 2.92 Å
O ×4; neighbours 2 Si at 1.64 Å, 1 K at 2.90 Å
O ×4; neighbours 2 Si at 1.60–1.62 Å
Volume 324.7 Å³ per formula unit, formation energy -3.107 eV/atom